Relaxed crystal structures (calculated, from a machine-learned potential, ±6 kJ/mol per atom)

### PuSb
Space group P4/mmm (No. 123), 2 atoms in the conventional cell
Cell: a = 3.980 Å, c = 3.295 Å
Pu ×1 at 0.0000 0.0000 0.0000; neighbours 8 Sb at 3.26 Å, 6 Pu at 3.29–3.98 Å
Sb ×1 at 0.5000 0.5000 0.5000; neighbours 8 Pu at 3.26 Å, 2 Sb at 3.29 Å
Volume 52.2 Å³ per formula unit, formation energy -179 kJ/mol
Same arrangement of atoms: PrBi

---

### PuSb2
Space group Cmce (No. 64), 24 atoms in the conventional cell
Cell: a = 6.126 Å, b = 6.033 Å, c = 17.440 Å
Pu ×8 at 0.0000 0.3556 0.8896; neighbours 9 Sb at 3.10–3.33 Å, 5 Pu at 4.23–4.30 Å
Sb ×8 at 0.0000 0.3575 0.5659; neighbours 1 Sb at 2.87 Å, 5 Pu at 3.10–3.33 Å
Sb ×8 at 0.2500 0.6167 0.7500; neighbours 4 Sb at 3.02–3.06 Å, 4 Pu at 3.22–3.28 Å
Volume 80.6 Å³ per formula unit, formation energy -223 kJ/mol

---

### Pu2SbTe2
Space group P-4m2 (No. 115), 5 atoms in the conventional cell
Cell: a = 4.207 Å, c = 8.890 Å
Pu ×2 at 0.5000 0.0000 0.7353; neighbours 5 Te at 3.11–3.26 Å, 2 Sb at 3.16 Å, 4 Pu at 4.21 Å
Sb ×1 at 0.5000 0.5000 0.0000; neighbours 4 Pu at 3.16 Å
Te ×2 at 0.5000 0.0000 0.3685; neighbours 5 Pu at 3.11–3.26 Å
Volume 157.3 Å³ per formula unit, formation energy -502 kJ/mol

---

### Pu3Sc
Space group Fm-3m (No. 225), 16 atoms in the conventional cell
Cell: a = 7.459 Å
Pu ×8 at 0.2500 0.7500 0.2500; neighbours 10 Pu at 3.23–3.73 Å, 4 Sc at 3.23 Å
Pu ×4 at 0.0000 0.0000 0.0000; neighbours 8 Pu at 3.23 Å, 6 Sc at 3.73 Å
Sc ×4 at 0.0000 0.0000 0.5000; neighbours 14 Pu at 3.23–3.73 Å
Volume 103.8 Å³ per formula unit, formation energy 27 kJ/mol
Same arrangement of atoms: K3W, NbCr3, Pd3Ga, CaAu3